Crystal structures of TbOF (computed, machine-learned potential, ±7 meV/atom)

A) P4/nmm, 40.5 Å³ per formula unit, energy above the lowest 15 meV/atom; a = 3.848 Å, c = 5.475 Å; origin choice 2
   Tb (0.250, 0.250, 0.213): 4 O at 2.25 Å, 4 F at 2.48 Å
   O (0.250, 0.750, 0.000): 4 Tb at 2.25 Å
   F (0.250, 0.750, 0.500): 4 Tb at 2.48 Å
B) R-3m, 39.9 Å³ per formula unit, energy above the lowest 0 meV/atom; a = 3.815 Å, c = 18.995 Å
   Tb (0.333, 0.667, 0.925): 4 O at 2.27 Å, 4 F at 2.43 Å
   O (0.667, 0.333, 0.712): 4 Tb at 2.27 Å
   F (0.000, 0.000, 0.870): 4 Tb at 2.43 Å
C) Imma, 54.3 Å³ per formula unit, energy above the lowest 251 meV/atom; a = 4.276 Å, b = 4.330 Å, c = 11.720 Å
   Tb (0.500, 0.250, 0.364): 3 O at 2.19 Å, 3 F at 2.30–2.42 Å
   O (0.000, 0.250, 0.324): 3 Tb at 2.19 Å
   F (0.500, 0.250, 0.571): 3 Tb at 2.30–2.42 Å

---

Crystal structures of TbPd (±0.3 kcal/mol)

a) Pnma, 43.8 Å³ per formula unit, relative energy 0.0 kcal/mol; a = 6.983 Å, b = 4.515 Å, c = 5.558 Å
   Tb (0.183, 0.250, 0.357): 7 Pd at 2.90–3.00 Å, 10 Tb at 3.69–4.52 Å
   Pd (0.041, 0.250, 0.848): 2 Pd at 2.88 Å, 7 Tb at 2.90–3.00 Å

b) Cmcm, 43.9 Å³ per formula unit, relative energy 0.0 kcal/mol; a = 3.700 Å, b = 10.528 Å, c = 4.506 Å
   Tb (0.500, 0.638, 0.750): 7 Pd at 2.91–2.99 Å, 10 Tb at 3.68–4.51 Å
   Pd (0.500, 0.915, 0.750): 2 Pd at 2.88 Å, 7 Tb at 2.91–2.99 Å

---

Crystal structures of TbPdAl (±0.5 kcal/mol)

1) Pnma, 58.8 Å³ per formula unit, relative energy 0.0 kcal/mol
   Tb: 6 Pd at 2.85–3.79 Å, 6 Al at 3.06–3.27 Å, 6 Tb at 3.59–4.40 Å
   Al: 4 Pd at 2.59–2.66 Å, 6 Tb at 3.06–3.27 Å
   Pd: 4 Al at 2.59–2.66 Å, 6 Tb at 2.85–3.79 Å
2) P-62m, 58.9 Å³ per formula unit, relative energy 0.8 kcal/mol
   Tb: 5 Pd at 2.93–2.99 Å, 6 Al at 3.17–3.27 Å, 6 Tb at 3.72–3.98 Å
   Al: 4 Pd at 2.62–2.79 Å, 2 Al at 2.95 Å, 6 Tb at 3.17–3.27 Å
   Pd: 3 Al at 2.79 Å, 6 Tb at 2.93 Å
   Pd: 6 Al at 2.62 Å, 3 Tb at 2.99 Å

---

Crystal structures of TbPdSb (±1.9 kJ/mol)

1) C2/m, 78.0 Å³ per formula unit, relative energy 157.5 kJ/mol; a = 8.342 Å, b = 4.819 Å, c = 7.762 Å, β = 90.7 °
   Tb (0.665, 0.000, 0.861): 4 Pd at 2.87–2.89 Å, 3 Sb at 3.09 Å, 9 Tb at 3.52–4.82 Å
   Sb (0.003, 0.000, 0.314): 3 Pd at 2.85 Å, 1 Sb at 2.88 Å, 3 Tb at 3.09 Å
   Pd (0.331, 0.000, 0.767): 3 Sb at 2.85 Å, 4 Tb at 2.87–2.89 Å

2) P6_3/mmc, 66.4 Å³ per formula unit, relative energy 12.8 kJ/mol; a = 4.512 Å, c = 7.534 Å
   Tb (0.000, 0.000, 0.500): 6 Sb at 3.21 Å, 6 Pd at 3.21 Å, 8 Tb at 3.77–4.51 Å
   Sb (0.667, 0.333, 0.750): 3 Pd at 2.60 Å, 6 Tb at 3.21 Å
   Pd (0.667, 0.333, 0.250): 3 Sb at 2.60 Å, 6 Tb at 3.21 Å

3) C2/m, 67.4 Å³ per formula unit, relative energy 81.5 kJ/mol; a = 11.150 Å, b = 4.404 Å, c = 5.639 Å, β = 103.1 °
   Tb (0.624, 0.000, 0.800): 5 Pd at 2.91–3.67 Å, 7 Sb at 3.16–3.62 Å, 6 Tb at 3.85–4.40 Å
   Sb (0.585, 0.500, 0.280): 3 Pd at 2.61–2.78 Å, 7 Tb at 3.16–3.62 Å, 1 Sb at 3.29 Å
   Pd (0.786, 0.500, 0.674): 3 Sb at 2.61–2.78 Å, 5 Tb at 2.91–3.67 Å, 2 Pd at 2.94 Å

4) P6_3mc, 65.3 Å³ per formula unit, relative energy 0.0 kJ/mol; a = 4.543 Å, c = 7.309 Å
   Tb (0.000, 0.000, 0.487): 6 Pd at 2.93–3.53 Å, 6 Sb at 3.10–3.30 Å, 8 Tb at 3.65–4.54 Å
   Sb (0.333, 0.667, 0.212): 4 Pd at 2.72–2.94 Å, 6 Tb at 3.10–3.30 Å
   Pd (0.333, 0.667, 0.810): 4 Sb at 2.72–2.94 Å, 6 Tb at 2.93–3.53 Å

---

Crystal structures of TbPrO4 (±4 kJ/mol)

1) I4_1/amd, 73.9 Å³ per formula unit, relative energy 0.8 kJ/mol; a = 5.286 Å, c = 10.574 Å; origin choice 2
   Tb (0.000, 0.250, 0.375): 8 O at 2.28 Å
   Pr (0.000, 0.750, 0.125): 8 O at 2.30 Å
   O (0.254, 0.000, 0.000): 2 Tb at 2.28 Å, 2 Pr at 2.30 Å

2) Pmmn, 73.9 Å³ per formula unit, relative energy 0.0 kJ/mol; a = 3.736 Å, b = 5.285 Å, c = 7.484 Å; origin choice 2
   Tb (0.250, 0.250, 0.622): 8 O at 2.26–2.29 Å
   Pr (0.750, 0.750, 0.872): 8 O at 2.29–2.32 Å
   O (0.250, 0.498, 0.872): 1 Tb at 2.29 Å, 3 Pr at 2.29–2.32 Å
   O (0.750, 0.002, 0.622): 3 Tb at 2.26–2.28 Å, 1 Pr at 2.30 Å

---

Crystal structures of TbPt (±1.3 kJ/mol)

A) Pm-3m, 41.7 Å³ per formula unit, relative energy 12.2 kJ/mol; a = 3.467 Å
   Tb (0.000, 0.000, 0.000): 8 Pt at 3.00 Å, 6 Tb at 3.47 Å
   Pt (0.500, 0.500, 0.500): 8 Tb at 3.00 Å

B) Pnma, 43.5 Å³ per formula unit, relative energy 0.0 kJ/mol; a = 7.012 Å, b = 4.456 Å, c = 5.568 Å
   Tb (0.182, 0.750, 0.859): 7 Pt at 2.88–3.02 Å, 10 Tb at 3.69–4.46 Å
   Pt (0.043, 0.750, 0.347): 2 Pt at 2.87 Å, 7 Tb at 2.88–3.02 Å